Crystal structures (calculated, from a machine-learned potential, ±5 kJ/mol per atom)

CoN8Cl2
Space group P2_1/c (No. 14), 44 atoms in the conventional cell
Cell: a = 9.199 Å, b = 10.588 Å, c = 9.292 Å, β = 116.69 °
Co ×4 at 0.1687 0.9362 0.2740; neighbours 3 N at 1.57–1.85 Å
N ×4 at 0.6885 0.0837 0.1446; neighbours 2 N at 1.27–1.40 Å
N ×4 at 0.6402 0.1386 0.2368; neighbours 2 N at 1.12–1.27 Å
N ×4 at 0.6037 0.2022 0.3116; neighbours 1 N at 1.12 Å
N ×4 at 0.3516 0.9650 0.3202; neighbours 1 Co at 1.57 Å
N ×4 at 0.6701 0.9541 0.1585; neighbours 2 N at 1.24–1.40 Å
N ×4 at 0.0421 0.9866 0.0629; neighbours 1 N at 1.11 Å, 1 Co at 1.85 Å
N ×4 at 0.0551 0.8798 0.3559; neighbours 1 Cl at 1.61 Å, 1 Co at 1.66 Å
N ×4 at 0.7146 0.8989 0.0674; neighbours 1 N at 1.24 Å, 1 Cl at 1.74 Å
Cl ×4 at 0.6955 0.7365 0.0850; neighbours 1 N at 1.74 Å
Cl ×4 at 0.9895 0.8322 0.4814; neighbours 1 N at 1.61 Å
Volume 202.2 Å³ per formula unit, formation energy 1167 kJ/mol

---

KCuHfS3
Space group Cmcm (No. 63), 24 atoms in the conventional cell
Cell: a = 3.705 Å, b = 13.889 Å, c = 9.697 Å
K ×4 at 0.5000 0.2554 0.2500; neighbours 8 S at 3.12–3.35 Å
Hf ×4 at 0.5000 0.0000 0.0000; neighbours 6 S at 2.56 Å
Cu ×4 at 0.0000 0.0374 0.2500; neighbours 4 S at 2.29–2.32 Å
S ×8 at 0.5000 0.3769 0.5488; neighbours 1 Cu at 2.29 Å, 2 Hf at 2.56 Å, 3 K at 3.26–3.35 Å
S ×4 at 0.5000 0.0635 0.7500; neighbours 2 Cu at 2.32 Å, 2 Hf at 2.58 Å, 2 K at 3.12 Å
Volume 124.7 Å³ per formula unit, formation energy -860 kJ/mol

---

Li3V2O4F2
Space group P1 (No. 1), 44 atoms in the conventional cell
Cell: a = 5.066 Å, b = 5.872 Å, c = 14.804 Å, α = 96.02 °, β = 92.39 °, γ = 90.01 °
Li ×1 at 0.0580 0.0571 0.8633; neighbours 4 F at 1.78–2.12 Å
Li ×1 at 0.4307 0.9512 0.3318; neighbours 6 O at 2.05–2.17 Å
Li ×1 at 0.4882 0.0304 0.7731; neighbours 4 F at 1.77–1.91 Å
Li ×1 at 0.9356 0.2123 0.3308; neighbours 6 O at 2.09–2.24 Å
Li ×1 at 0.7113 0.3640 0.8244; neighbours 5 F at 1.86–2.03 Å
Li ×1 at 0.3642 0.3428 0.9629; neighbours 3 F at 1.77–1.85 Å, 1 O at 2.02 Å
Li ×1 at 0.1595 0.5558 0.8155; neighbours 5 F at 1.90–2.07 Å
Li ×1 at 0.8798 0.6036 0.9700; neighbours 3 F at 1.75–1.80 Å, 1 O at 1.95 Å
Li ×1 at 0.5039 0.5364 0.6953; neighbours 3 F at 1.79–1.83 Å, 1 O at 2.00 Å
Li ×1 at 0.9268 0.7049 0.3324; neighbours 6 O at 2.06–2.20 Å
Li ×1 at 0.4037 0.8436 0.9606; neighbours 3 F at 1.77–1.79 Å, 1 O at 2.06 Å
Li ×1 at 0.9656 0.8156 0.6993; neighbours 3 F at 1.81–1.82 Å, 1 O at 2.02 Å
V ×1 at 0.1113 0.0128 0.5045; neighbours 6 O at 1.75–2.07 Å
V ×1 at 0.7588 0.9244 0.1584; neighbours 6 O at 1.74–2.10 Å, 1 V at 2.84 Å
V ×1 at 0.6148 0.2467 0.4888; neighbours 6 O at 1.96–2.04 Å
V ×1 at 0.2523 0.1557 0.1699; neighbours 6 O at 1.97–2.05 Å, 2 V at 2.84–2.87 Å
V ×1 at 0.1234 0.5076 0.4925; neighbours 6 O at 1.97–2.05 Å, 1 V at 2.82 Å
V ×1 at 0.7295 0.4192 0.1698; neighbours 6 O at 1.86–2.06 Å, 2 V at 2.79–2.87 Å
V ×1 at 0.6064 0.7482 0.4958; neighbours 6 O at 1.82–2.06 Å, 1 V at 2.82 Å
V ×1 at 0.2531 0.6567 0.1696; neighbours 6 O at 1.97–2.04 Å, 1 V at 2.79 Å
O ×1 at 0.4600 0.0136 0.5591; neighbours 3 V at 1.90–1.98 Å
O ×1 at 0.4089 0.8889 0.1005; neighbours 3 V at 1.94–1.97 Å, 1 Li at 2.06 Å
O ×1 at 0.0862 0.9300 0.2418; neighbours 3 V at 1.99–2.04 Å, 3 Li at 2.15–2.17 Å
O ×1 at 0.7758 0.9645 0.4202; neighbours 3 V at 2.00–2.07 Å, 3 Li at 2.06–2.24 Å
O ×1 at 0.9633 0.2558 0.5595; neighbours 3 V at 1.75–2.05 Å
O ×1 at 0.8937 0.1357 0.0994; neighbours 3 V at 1.74–2.06 Å
O ×1 at 0.6007 0.1726 0.2407; neighbours 3 V at 1.99–2.01 Å, 2 Li at 2.11–2.17 Å
O ×1 at 0.2702 0.2266 0.4225; neighbours 3 V at 1.96–2.02 Å, 2 Li at 2.12–2.17 Å
O ×1 at 0.4726 0.5294 0.5602; neighbours 3 V at 1.82–2.02 Å, 1 Li at 2.00 Å
O ×1 at 0.4158 0.3840 0.0996; neighbours 3 V at 1.86–2.01 Å, 1 Li at 2.02 Å
O ×1 at 0.0702 0.4243 0.2373; neighbours 3 V at 1.96–2.02 Å, 2 Li at 2.09–2.20 Å
O ×1 at 0.7863 0.4805 0.4215; neighbours 3 V at 1.97–2.06 Å, 2 Li at 2.10–2.12 Å
O ×1 at 0.9556 0.7695 0.5619; neighbours 3 V at 1.92–1.98 Å, 1 Li at 2.02 Å
O ×1 at 0.9019 0.6417 0.1025; neighbours 3 V at 1.93–2.00 Å, 1 Li at 1.95 Å
O ×1 at 0.5988 0.6916 0.2395; neighbours 3 V at 1.94–2.10 Å, 2 Li at 2.11–2.14 Å
O ×1 at 0.2708 0.7543 0.4226; neighbours 3 V at 1.98–2.03 Å, 2 Li at 2.05–2.15 Å
F ×1 at 0.8375 0.0654 0.7644; neighbours 4 Li at 1.79–2.00 Å
F ×1 at 0.4663 0.0848 0.9018; neighbours 4 Li at 1.77–2.12 Å
F ×1 at 0.3772 0.3235 0.7600; neighbours 4 Li at 1.79–1.91 Å
F ×1 at 0.0265 0.3551 0.9110; neighbours 5 Li at 1.80–2.07 Å
F ×1 at 0.8332 0.5678 0.7473; neighbours 4 Li at 1.81–1.91 Å
F ×1 at 0.5485 0.5712 0.9257; neighbours 4 Li at 1.78–2.03 Å
F ×1 at 0.3024 0.7771 0.7398; neighbours 4 Li at 1.77–1.96 Å
F ×1 at 0.0673 0.8031 0.9195; neighbours 4 Li at 1.75–2.07 Å
Volume 109.4 Å³ per formula unit, formation energy -2861 kJ/mol

---

MgSi2
Space group P1 (No. 1), 12 atoms in the conventional cell
Cell: a = 5.552 Å, b = 5.652 Å, c = 7.576 Å, α = 80.61 °, β = 69.21 °, γ = 85.21 °
Mg ×1 at 0.2568 0.8380 0.9714; neighbours 6 Si at 2.79–3.07 Å, 4 Mg at 3.16–3.45 Å
Mg ×1 at 0.2064 0.6119 0.3964; neighbours 7 Si at 2.71–2.93 Å, 4 Mg at 3.02–3.23 Å
Mg ×1 at 0.7693 0.4559 0.2507; neighbours 7 Si at 2.73–3.06 Å, 3 Mg at 3.03–3.45 Å
Mg ×1 at 0.8565 0.7508 0.7741; neighbours 5 Si at 2.72–3.07 Å, 3 Mg at 3.02–3.19 Å
Si ×1 at 0.7835 0.0994 0.9982; neighbours 4 Si at 2.39–2.61 Å, 3 Mg at 2.72–2.98 Å
Si ×1 at 0.3884 0.3225 0.1171; neighbours 3 Si at 2.37–2.43 Å, 3 Mg at 2.74–3.07 Å
Si ×1 at 0.4141 0.9048 0.5741; neighbours 3 Si at 2.39–2.52 Å, 3 Mg at 2.79–3.05 Å
Si ×1 at 0.1083 0.1052 0.4128; neighbours 4 Si at 2.40–2.52 Å, 4 Mg at 2.81–3.07 Å
Si ×1 at 0.8266 0.3227 0.6582; neighbours 3 Si at 2.33–2.61 Å, 2 Mg at 2.74 Å
Si ×1 at 0.1395 0.3679 0.9158; neighbours 3 Si at 2.34–2.43 Å, 4 Mg at 2.73–3.00 Å
Si ×1 at 0.8178 0.9081 0.3171; neighbours 3 Si at 2.39–2.55 Å, 4 Mg at 2.74–3.06 Å
Si ×1 at 0.4327 0.3129 0.6145; neighbours 3 Si at 2.33–2.39 Å, 2 Mg at 2.71–2.76 Å
Volume 54.8 Å³ per formula unit, formation energy 45 kJ/mol

---

Mg3Fe3O8
Space group R-3m (No. 166), 42 atoms in the conventional cell
Cell: a = 5.857 Å, c = 14.433 Å
Mg ×9 at 0.3333 0.1667 0.1667; neighbours 6 O at 2.02–2.07 Å
Fe ×6 at 0.3333 0.6667 0.2974; neighbours 4 O at 1.82–1.90 Å
Fe ×3 at 0.0000 0.0000 0.0000; neighbours 6 O at 1.96 Å
O ×18 at 0.1566 0.3132 0.0797; neighbours 2 Fe at 1.90–1.96 Å, 2 Mg at 2.07 Å
O ×6 at 0.0000 0.0000 0.2429; neighbours 1 Fe at 1.82 Å, 3 Mg at 2.02 Å
Volume 142.9 Å³ per formula unit, formation energy -2998 kJ/mol
Same arrangement of atoms: Co3Ni3S8, Fe3Rh3S8

---

Rb2LiRuF6
Space group I4/mmm (No. 139), 20 atoms in the conventional cell
Cell: a = 5.770 Å, c = 8.253 Å
Rb ×4 at 0.5000 0.0000 0.2500; neighbours 12 F at 2.89–2.90 Å
Li ×2 at 0.5000 0.5000 0.0000; neighbours 6 F at 2.09 Å
Ru ×2 at 0.0000 0.0000 0.0000; neighbours 6 F at 1.98–2.04 Å
F ×8 at 0.7425 0.7425 0.5000; neighbours 1 Ru at 1.98 Å, 1 Li at 2.10 Å, 4 Rb at 2.90 Å
F ×4 at 0.0000 0.0000 0.2470; neighbours 1 Ru at 2.04 Å, 1 Li at 2.09 Å, 4 Rb at 2.89 Å
Volume 137.4 Å³ per formula unit, formation energy -2521 kJ/mol
Same arrangement of atoms: Ba2MnTaO6, Ba2InReO6, Cs2HgAuBr6, Rb2CuNiF6

---

TaWC2
Space group R-3m (No. 166), 12 atoms in the conventional cell
Cell: a = 3.117 Å, c = 15.180 Å
Ta ×3 at 0.0000 0.0000 0.5000; neighbours 6 C at 2.20 Å, 6 W at 3.10 Å, 6 Ta at 3.12 Å
W ×3 at 0.6667 0.3333 0.3333; neighbours 6 C at 2.19 Å, 6 Ta at 3.10 Å, 6 W at 3.12 Å
C ×6 at 0.6667 0.3333 0.5839; neighbours 3 W at 2.19 Å, 3 Ta at 2.20 Å
Volume 42.6 Å³ per formula unit, formation energy -93 kJ/mol
Same arrangement of atoms: SrEuTe2, HfTiC2, HfTaC2

---

CaEuSn4O12
Space group Pm (No. 6), 18 atoms in the conventional cell
Cell: a = 5.469 Å, b = 7.912 Å, c = 5.735 Å, β = 94.99 °
Ca ×1 at 0.5201 0.0000 0.5777; neighbours 8 O at 2.22–3.05 Å
Eu ×1 at 0.9813 0.5000 0.9233; neighbours 10 O at 2.30–3.29 Å
Sn ×2 at 0.0194 0.7658 0.4636; neighbours 6 O at 1.96–2.31 Å
Sn ×2 at 0.4795 0.2450 0.0347; neighbours 6 O at 1.98–2.37 Å
O ×2 at 0.1774 0.7534 0.7950; neighbours 2 Sn at 2.02–2.06 Å, 1 Eu at 2.42 Å, 1 Ca at 3.05 Å
O ×2 at 0.8196 0.6941 0.1758; neighbours 2 Sn at 1.98–2.02 Å, 1 Eu at 2.34 Å
O ×2 at 0.7150 0.7185 0.7100; neighbours 2 Sn at 2.31–2.37 Å, 1 Eu at 2.51 Å, 1 Ca at 2.56 Å
O ×2 at 0.3383 0.7987 0.3350; neighbours 2 Sn at 1.97 Å, 1 Ca at 2.28 Å
O ×1 at 0.9019 0.0000 0.4724; neighbours 2 Sn at 1.96 Å, 1 Ca at 2.22 Å
O ×1 at 0.0428 0.5000 0.4984; neighbours 2 Sn at 2.12 Å, 2 Eu at 2.49–3.29 Å
O ×1 at 0.5489 0.0000 0.9696; neighbours 2 Sn at 2.02 Å, 1 Ca at 2.24 Å
O ×1 at 0.3978 0.5000 0.0217; neighbours 2 Sn at 2.07 Å, 2 Eu at 2.30–3.29 Å
Volume 247.2 Å³ per formula unit, formation energy -3199 kJ/mol